Crystal structure (computed, from a machine-learned potential, ±0.7 kcal/mol per atom)

Li3TiB2O6
Space group P-1 (No. 2), 24 atoms in the conventional cell
Cell: a = 5.025 Å, b = 5.914 Å, c = 7.803 Å, α = 79.44 °, β = 89.52 °, γ = 88.85 °
Li ×2 at 0.1582 0.7559 0.9220
Li ×2 at 0.3253 0.7039 0.6138
Li ×2 at 0.1511 0.5178 0.2778
Ti ×2 at 0.3347 0.9951 0.2481
B ×2 at 0.8410 0.8464 0.4254
B ×2 at 0.3425 0.3305 0.9061
O ×2 at 0.2706 0.0019 0.7129
O ×2 at 0.7816 0.7920 0.9444
O ×2 at 0.1057 0.7835 0.4136
O ×2 at 0.6958 0.7677 0.5738
O ×2 at 0.2059 0.4996 0.8034
O ×2 at 0.3929 0.7230 0.1232
Volume 114.0 Å³ per formula unit, formation energy -745 kcal/mol